Polymorphs of MgTi2V2O8 (computed, ±2 kcal/mol)

1) P1, 139.0 Å³ per formula unit, energy above the lowest 0.0 kcal/mol; a = 5.559 Å, b = 5.668 Å, c = 5.802 Å, α = 110.3 °, β = 99.3 °, γ = 118.1 °
   Mg: 6 O at 1.94–2.10 Å
   Ti: 5 to 6 O at 1.76–2.13 Å, 0 to 1 V at 2.80 Å
   V: 5 to 6 O at 1.88–2.09 Å, 0 to 1 Ti at 2.80 Å
   O: 1 to 2 Ti at 1.76–2.13 Å, 1 to 2 V at 1.88–2.09 Å, 0 to 1 Mg at 1.94–2.10 Å

2) P1, 145.3 Å³ per formula unit, energy above the lowest 33.4 kcal/mol; a = 5.607 Å, b = 5.856 Å, c = 5.935 Å, α = 93.9 °, β = 116.9 °, γ = 117.0 °
   Mg: 6 O at 1.98–2.18 Å
   Ti: 5 O at 1.75–2.42 Å
   V: 4 to 6 O at 1.72–2.12 Å
   O: 0 to 2 Ti at 1.75–2.42 Å, 0 to 1 Mg at 1.98–2.18 Å, 0 to 2 V at 1.72–2.12 Å

---

Polymorphs of MgTi3 (±0.6 kcal/mol)

1) Pmm2, 73.4 Å³ per formula unit, relative energy 5.5 kcal/mol; a = 2.906 Å, b = 4.814 Å, c = 5.247 Å
   Mg (0.500, 0.000, 0.322): 2 Mg at 2.91 Å, 10 Ti at 2.96–3.04 Å
   Ti (0.500, 0.500, 0.992): 10 Ti at 2.86–3.14 Å, 2 Mg at 2.96 Å
   Ti (0.000, 0.500, 0.522): 8 Ti at 2.86–3.14 Å, 4 Mg at 3.00 Å
   Ti (0.000, 0.000, 0.831): 8 Ti at 2.90–2.94 Å, 4 Mg at 2.96–3.04 Å

2) P6_3/mmc, 72.6 Å³ per formula unit, relative energy 5.3 kcal/mol; a = 5.925 Å, c = 4.775 Å
   Mg (0.333, 0.667, 0.750): 12 Ti at 2.94–2.96 Å
   Ti (0.333, 0.167, 0.750): 8 Ti at 2.94–2.96 Å, 4 Mg at 2.94–2.96 Å

3) Pm-3m, 72.4 Å³ per formula unit, relative energy 7.0 kcal/mol; a = 4.167 Å
   Mg (0.500, 0.500, 0.500): 12 Ti at 2.95 Å
   Ti (0.000, 0.000, 0.500): 4 Mg at 2.95 Å, 8 Ti at 2.95 Å

4) I4/mmm, 72.6 Å³ per formula unit, relative energy 6.1 kcal/mol; a = 4.126 Å, c = 8.528 Å
   Mg (0.000, 0.000, 0.000): 12 Ti at 2.92–2.97 Å
   Ti (0.500, 0.500, 0.000): 4 Mg at 2.92 Å, 8 Ti at 2.97 Å
   Ti (0.000, 0.500, 0.750): 8 Ti at 2.92–2.97 Å, 4 Mg at 2.97 Å

5) P-6m2, 74.0 Å³ per formula unit, relative energy 0.0 kcal/mol; a = 2.971 Å, c = 9.685 Å
   Mg (0.667, 0.333, 0.000): 6 Mg at 2.97 Å, 6 Ti at 3.09 Å
   Ti (0.667, 0.333, 0.500): 12 Ti at 2.84–2.97 Å
   Ti (0.000, 0.000, 0.266): 9 Ti at 2.84–2.97 Å, 3 Mg at 3.09 Å

6) Pmmn, 72.8 Å³ per formula unit, relative energy 4.2 kcal/mol; a = 4.782 Å, b = 5.847 Å, c = 5.207 Å; origin choice 2
   Mg (0.750, 0.750, 0.840): 12 Ti at 2.91–3.01 Å
   Ti (0.750, 0.003, 0.344): 8 Ti at 2.89–3.00 Å, 4 Mg at 2.95–3.01 Å
   Ti (0.750, 0.250, 0.840): 4 Mg at 2.91 Å, 8 Ti at 2.96–3.00 Å